Relaxed crystal structures (calculated, ±3 kJ/mol per atom)

### CdAl4O7
Space group C2/c (No. 15), 48 atoms in the conventional cell
Cell: a = 12.567 Å, b = 8.818 Å, c = 5.393 Å, β = 105.27 °
Al ×8 at 0.1575 0.0836 0.8173
Al ×8 at 0.6225 0.9382 0.7372
Cd ×4 at 0.5000 0.2895 0.7500
O ×4 at 0.5000 0.0298 0.7500
O ×8 at 0.1141 0.0660 0.0988
O ×8 at 0.6155 0.7500 0.6471
O ×8 at 0.6963 0.9460 0.0700
Volume 144.1 Å³ per formula unit, formation energy -3589 kJ/mol

---

### RbCdAl3Si3O12
Space group P1 (No. 1), 80 atoms in the conventional cell
Cell: a = 12.084 Å, b = 12.154 Å, c = 12.320 Å, α = 90.47 °, β = 90.08 °, γ = 90.83 °
Rb: neighbours 4 to 6 O at 2.73–3.71 Å
Al: neighbours 4 O at 1.66–1.82 Å
Cd: neighbours 4 O at 2.09–2.41 Å
Si: neighbours 4 O at 1.57–1.66 Å
O: neighbours 0 to 2 Si at 1.57–1.66 Å, 0 to 2 Al at 1.66–1.82 Å, 0 to 2 Rb at 2.73–3.71 Å, 0 to 1 Cd at 2.09–2.41 Å
Volume 452.3 Å³ per formula unit, formation energy -5741 kJ/mol

---

### CdAl2Si10O24
Space group P1 (No. 1), 74 atoms in the conventional cell
Cell: a = 12.191 Å, b = 12.234 Å, c = 12.246 Å, α = 109.86 °, β = 109.66 °, γ = 108.70 °
Al: neighbours 4 O at 1.68–1.81 Å
Cd: neighbours 4 O at 2.16–2.35 Å
Si: neighbours 4 O at 1.57–1.68 Å
O: neighbours 1 to 2 Si at 1.57–1.68 Å, 0 to 1 Al at 1.68–1.81 Å, 0 to 1 Cd at 2.16–2.35 Å
Volume 704.6 Å³ per formula unit, formation energy -10888 kJ/mol

---

### Cd3Al2Si3O12
Space group Ia-3d (No. 230), 160 atoms in the conventional cell
Cell: a = 11.757 Å
Al ×16 at 0.5000 0.5000 0.0000
Cd ×24 at 0.0000 0.2500 0.6250
Si ×24 at 0.7500 0.3750 0.5000
O ×96 at 0.0452 0.6511 0.0375
Volume 203.1 Å³ per formula unit, formation energy -5335 kJ/mol